Relaxed crystal structure (calculated, ±0.7 kcal/mol per atom)

Ba4Ti11O26
Space group P1 (No. 1), 41 atoms in the conventional cell
Cell: a = 7.762 Å, b = 7.817 Å, c = 9.883 Å, α = 91.69 °, β = 113.12 °, γ = 104.33 °
Ba ×1 at 0.9167 0.0899 0.7737
Ba ×1 at 0.4054 0.0986 0.7733
Ba ×1 at 0.0848 0.8943 0.2088
Ba ×1 at 0.5704 0.8942 0.2092
Ti ×1 at 0.3564 0.2332 0.0963
Ti ×1 at 0.8579 0.2387 0.0972
Ti ×1 at 0.0540 0.3345 0.4434
Ti ×1 at 0.5588 0.3359 0.4467
Ti ×1 at 0.2533 0.4982 0.7819
Ti ×1 at 0.7781 0.4995 0.7830
Ti ×1 at 0.2460 0.5206 0.2287
Ti ×1 at 0.7455 0.5243 0.2335
Ti ×1 at 0.9516 0.6676 0.5673
Ti ×1 at 0.4437 0.6568 0.5610
Ti ×1 at 0.6351 0.7566 0.8975
O ×1 at 0.2574 0.0198 0.0048
O ×1 at 0.7516 0.0008 0.0014
O ×1 at 0.9348 0.1420 0.2969
O ×1 at 0.4353 0.1449 0.2999
O ×1 at 0.1260 0.2614 0.6205
O ×1 at 0.6242 0.2563 0.6210
O ×1 at 0.2891 0.3467 0.9165
O ×1 at 0.7982 0.3375 0.9173
O ×1 at 0.1235 0.2701 0.1168
O ×1 at 0.6270 0.2712 0.1129
O ×1 at 0.3192 0.4028 0.4374
O ×1 at 0.8132 0.3975 0.4265
O ×1 at 0.9965 0.5101 0.7389
O ×1 at 0.5091 0.5199 0.7589
O ×1 at 0.9884 0.4735 0.2428
O ×1 at 0.4967 0.4826 0.2485
O ×1 at 0.1865 0.5972 0.5727
O ×1 at 0.6859 0.5964 0.5751
O ×1 at 0.3856 0.7248 0.8868
O ×1 at 0.8634 0.7205 0.8875
O ×1 at 0.7070 0.6591 0.0850
O ×1 at 0.2140 0.6580 0.0994
O ×1 at 0.3771 0.7411 0.3867
O ×1 at 0.8714 0.7306 0.3717
O ×1 at 0.5657 0.8546 0.7038
O ×1 at 0.0529 0.8773 0.6631
Volume 528.9 Å³ per formula unit, formation energy -3164 kcal/mol

---

Relaxed crystal structures (±0.03 eV/atom)

TlBaW2O6
Space group P1 (No. 1), 20 atoms in the conventional cell
Cell: a = 3.806 Å, b = 3.828 Å, c = 20.909 Å, α = 95.12 °, β = 90.91 °, γ = 90.01 °
Ba ×1 at 0.0553 0.1648 0.3307
Ba ×1 at 0.9439 0.8285 0.6693
Tl ×1 at 0.7715 0.7288 0.4596
Tl ×1 at 0.2261 0.2677 0.5404
W ×1 at 0.5226 0.5548 0.0759
W ×1 at 0.4425 0.3585 0.7892
W ×1 at 0.5547 0.5787 0.2110
W ×1 at 0.4783 0.4665 0.9243
O ×1 at 0.4486 0.8773 0.7899
O ×1 at 0.5212 0.0687 0.0741
O ×1 at 0.4566 0.2152 0.4308
O ×1 at 0.9806 0.4881 0.9262
O ×1 at 0.5405 0.7823 0.5695
O ×1 at 0.0470 0.5890 0.2109
O ×1 at 0.5494 0.0965 0.2103
O ×1 at 0.4535 0.3532 0.6965
O ×1 at 0.9514 0.3692 0.7893
O ×1 at 0.0209 0.5741 0.0740
O ×1 at 0.4807 0.9828 0.9260
O ×1 at 0.5466 0.6632 0.3037
Volume 151.7 Å³ per formula unit, formation energy −1.855 eV/atom

TlBa2YW2O7
Space group Pmm2 (No. 25), 13 atoms in the conventional cell
Cell: a = 3.985 Å, b = 12.436 Å, c = 3.988 Å
Ba ×2 at 0.5000 0.8142 0.9918
Y ×1 at 0.5000 0.5000 0.9699
Tl ×1 at 0.0000 0.0000 0.5578
W ×2 at 0.0000 0.6129 0.4710
O ×2 at 0.0000 0.7788 0.4651
O ×2 at 0.0000 0.6162 0.9703
O ×2 at 0.5000 0.6161 0.4700
O ×1 at 0.5000 0.0000 0.2365
Volume 197.6 Å³ per formula unit, formation energy −2.266 eV/atom

Tl2Ba2Zn3W4O12
Space group P1 (No. 1), 23 atoms in the conventional cell
Cell: a = 3.783 Å, b = 3.818 Å, c = 22.031 Å, α = 86.45 °, β = 86.55 °, γ = 89.07 °
Ba ×1 at 0.8120 0.8153 0.3263
Ba ×1 at 0.1911 0.1932 0.6743
Tl ×1 at 0.2721 0.3428 0.4489
Tl ×1 at 0.7364 0.8069 0.5519
Zn ×1 at 0.8741 0.8776 0.1492
Zn ×1 at 0.1271 0.1268 0.8530
Zn ×1 at 0.9446 0.9491 0.0084
W ×1 at 0.3935 0.3980 0.0946
W ×1 at 0.6484 0.6490 0.7951
W ×1 at 0.3537 0.3567 0.2050
W ×1 at 0.6064 0.6053 0.9054
O ×1 at 0.6593 0.1575 0.7693
O ×1 at 0.4046 0.9098 0.0578
O ×1 at 0.7623 0.6830 0.4564
O ×1 at 0.1004 0.6304 0.9360
O ×1 at 0.2317 0.1525 0.5443
O ×1 at 0.8444 0.3476 0.2328
O ×1 at 0.3450 0.8478 0.2311
O ×1 at 0.6992 0.6892 0.6475
O ×1 at 0.1575 0.6604 0.7676
O ×1 at 0.9053 0.4084 0.0567
O ×1 at 0.6295 0.1003 0.9348
O ×1 at 0.3014 0.2923 0.3535
Volume 317.0 Å³ per formula unit, formation energy −1.489 eV/atom